Relaxed crystal structures (calculated, machine-learned potential, ±1.2 kcal/mol per atom)

### BaMg6La
Space group Cmmm (No. 65), 16 atoms in the conventional cell
Cell: a = 9.897 Å, b = 9.925 Å, c = 4.912 Å
Ba ×2; neighbours 12 Mg at 3.50–3.59 Å, 2 Ba at 4.91 Å, 4 La at 4.95 Å
La ×2; neighbours 12 Mg at 3.39–3.50 Å, 2 La at 4.91 Å, 4 Ba at 4.95 Å
Mg ×4; neighbours 8 Mg at 3.49 Å, 2 La at 3.50 Å, 2 Ba at 3.50 Å
Mg ×4; neighbours 6 Mg at 3.31–3.49 Å, 2 La at 3.39 Å, 2 Ba at 3.58 Å
Mg ×4; neighbours 6 Mg at 3.31–3.49 Å, 2 La at 3.40 Å, 2 Ba at 3.59 Å
Volume 241.3 Å³ per formula unit, formation energy 1 kcal/mol

---

### MnSe2O9
Space group R-3c (No. 167), 72 atoms in the conventional cell
Cell: a = 4.774 Å, c = 46.288 Å
Mn ×6; neighbours 6 O at 1.89 Å
Se ×12; neighbours 4 O at 1.58–1.67 Å
O ×36; neighbours 1 Se at 1.67 Å, 1 Mn at 1.89 Å
O ×12; neighbours 1 Se at 1.58 Å
O ×6
Volume 152.3 Å³ per formula unit, formation energy -172 kcal/mol